Relaxed crystal structures (computed, from a machine-learned potential, ±0.05 eV per atom)

Li3V2C4O12
Space group P1 (No. 1), 21 atoms in the conventional cell
Cell: a = 5.172 Å, b = 6.196 Å, c = 8.467 Å, α = 83.38 °, β = 72.41 °, γ = 66.26 °
Li ×1 at 0.2618 0.5182 0.1414; neighbours 5 O at 1.93–2.28 Å
Li ×1 at 0.1587 0.0597 0.3287; neighbours 4 O at 1.91–2.06 Å
Li ×1 at 0.5574 0.9291 0.6875; neighbours 4 O at 1.89–2.01 Å
V ×1 at 0.8868 0.0007 0.9983; neighbours 6 O at 2.10–2.23 Å
V ×1 at 0.6351 0.5034 0.5100; neighbours 6 O at 1.95–2.25 Å, 1 C at 2.41 Å
C ×1 at 0.7203 0.4045 0.2129; neighbours 3 O at 1.25–1.30 Å
C ×1 at 0.7347 0.8854 0.3026; neighbours 3 O at 1.27–1.30 Å
C ×1 at 0.9255 0.1195 0.7017; neighbours 3 O at 1.26–1.31 Å
C ×1 at 0.3326 0.6025 0.7912; neighbours 3 O at 1.26–1.30 Å, 1 V at 2.41 Å
O ×1 at 0.7216 0.3548 0.0732; neighbours 1 C at 1.25 Å, 1 Li at 2.09 Å, 1 V at 2.10 Å
O ×1 at 0.9891 0.8937 0.2403; neighbours 1 C at 1.28 Å, 2 Li at 1.92–2.28 Å, 1 V at 2.23 Å
O ×1 at 0.5658 0.9420 0.2092; neighbours 1 C at 1.27 Å, 1 Li at 1.91 Å, 1 V at 2.15 Å
O ×1 at 0.9456 0.3972 0.2545; neighbours 1 C at 1.30 Å, 2 Li at 2.01–2.06 Å, 1 V at 2.25 Å
O ×1 at 0.4760 0.4668 0.3317; neighbours 1 C at 1.30 Å, 1 V at 2.00 Å, 1 Li at 2.15 Å
O ×1 at 0.6512 0.8211 0.4542; neighbours 1 C at 1.30 Å, 1 V at 2.00 Å, 1 Li at 2.01 Å
O ×1 at 0.9216 0.1904 0.5503; neighbours 1 C at 1.31 Å, 1 Li at 1.96 Å, 1 V at 1.98 Å
O ×1 at 0.5961 0.5997 0.7466; neighbours 1 C at 1.29 Å, 1 Li at 1.99 Å, 1 V at 2.08 Å
O ×1 at 0.2525 0.5630 0.6699; neighbours 1 C at 1.30 Å, 1 V at 1.95 Å
O ×1 at 0.7032 0.0840 0.7983; neighbours 1 C at 1.28 Å, 1 Li at 1.89 Å, 1 V at 2.10 Å
O ×1 at 0.1421 0.0801 0.7558; neighbours 1 C at 1.26 Å, 1 Li at 1.89 Å, 1 V at 2.20 Å
O ×1 at 0.1657 0.6447 0.9375; neighbours 1 C at 1.26 Å, 1 Li at 1.93 Å, 1 V at 2.11 Å
Volume 236.7 Å³ per formula unit, formation energy -39.73 eV per formula unit

NaRhN8O12
Space group Cm (No. 8), 44 atoms in the conventional cell
Cell: a = 10.838 Å, b = 9.791 Å, c = 7.704 Å, β = 134.48 °
Na ×2 at 0.4172 0.0000 0.9077; neighbours 8 O at 2.48–2.79 Å
Rh ×2 at 0.5215 0.5000 0.0192; neighbours 4 N at 1.97–2.05 Å
N ×2 at 0.3061 0.5000 0.0180; neighbours 2 O at 1.19 Å
N ×2 at 0.1952 0.0000 0.3813; neighbours 2 O at 1.22 Å, 1 Rh at 1.99 Å
N ×4 at 0.0117 0.7907 0.0102; neighbours 2 O at 1.23 Å, 1 Rh at 2.05 Å
N ×2 at 0.7026 0.5000 0.0177; neighbours 2 O at 1.21–1.23 Å, 1 Rh at 1.97 Å
N ×2 at 0.2977 0.5000 0.5877; neighbours 2 O at 1.19 Å
N ×4 at 0.5054 0.2485 0.5079
O ×2 at 0.3551 0.5000 0.2128; neighbours 1 N at 1.19 Å
O ×4 at 0.2444 0.8902 0.4862; neighbours 1 N at 1.22 Å, 1 Na at 2.59 Å
O ×4 at 0.4020 0.2389 0.9991; neighbours 1 N at 1.24 Å, 1 Na at 2.48 Å
O ×2 at 0.1426 0.0000 0.8110; neighbours 1 N at 1.23 Å, 1 Na at 2.51 Å
O ×4 at 0.2536 0.6124 0.5035; neighbours 1 N at 1.19 Å
O ×4 at 0.1030 0.2816 0.0072; neighbours 1 N at 1.23 Å, 1 Na at 2.66 Å
O ×2 at 0.8551 0.5000 0.2033; neighbours 1 N at 1.21 Å, 1 Na at 2.79 Å
O ×2 at 0.6666 0.0000 0.8133; neighbours 1 N at 1.20 Å
Volume 291.7 Å³ per formula unit, formation energy 4.72 eV per formula unit

Na3Ca2Nb2P5SO24
Space group P1 (No. 1), 111 atoms in the conventional cell
Cell: a = 8.747 Å, b = 8.840 Å, c = 22.290 Å, α = 90.11 °, β = 90.59 °, γ = 119.28 °
Na: neighbours 5 to 8 O at 2.23–3.05 Å
Ca: neighbours 6 O at 2.13–2.43 Å
Nb: neighbours 6 O at 1.90–2.16 Å
P: neighbours 4 O at 1.47–1.65 Å
S: neighbours 4 O at 1.43–1.54 Å
O: neighbours 0 to 1 P at 1.47–1.65 Å, 0 to 1 Nb at 1.90–2.16 Å, 0 to 1 S at 1.43–1.54 Å, 0 to 2 Na at 2.23–3.05 Å, 0 to 1 Ca at 2.13–2.43 Å
Volume 501.1 Å³ per formula unit, formation energy -96.54 eV per formula unit

LiZr2P3O12
Space group R-3c (No. 167), 108 atoms in the conventional cell
Cell: a = 8.806 Å, c = 21.763 Å
Li ×6 at 0.3333 0.6667 0.1667; neighbours 6 O at 2.35 Å
Zr ×12 at 0.3333 0.6667 0.3093; neighbours 6 O at 2.03–2.10 Å
P ×18 at 0.6281 0.6667 0.4167; neighbours 4 O at 1.53 Å
O ×36 at 0.5290 0.6691 0.3595; neighbours 1 P at 1.53 Å, 1 Zr at 2.03 Å
O ×36 at 0.5231 0.8365 0.2464; neighbours 1 P at 1.53 Å, 1 Zr at 2.10 Å, 1 Li at 2.35 Å
Volume 243.6 Å³ per formula unit, formation energy -54.47 eV per formula unit

CsMgH3
Space group Pmmn (No. 59), 30 atoms in the conventional cell, origin choice 2
Cell: a = 6.041 Å, b = 9.826 Å, c = 8.430 Å
Cs ×4 at 0.2500 0.0262 0.8382; neighbours 12 H at 3.05–3.39 Å
Cs ×2 at 0.2500 0.2500 0.3197; neighbours 12 H at 3.09–3.43 Å
Mg ×4 at 0.2500 0.8902 0.4278; neighbours 6 H at 1.95–2.01 Å
Mg ×2 at 0.2500 0.7500 0.1346; neighbours 6 H at 1.85–2.08 Å
H ×4 at 0.5472 0.2500 0.6663; neighbours 3 Mg at 2.01–2.08 Å, 3 Cs at 3.19–3.43 Å
H ×4 at 0.4862 0.7500 0.9946; neighbours 1 Mg at 1.85 Å, 5 Cs at 3.06–3.34 Å
H ×2 at 0.2500 0.7500 0.5973; neighbours 2 Mg at 1.99 Å, 4 Cs at 3.10–3.39 Å
H ×4 at 0.7500 0.4494 0.7934; neighbours 2 Mg at 1.95–2.05 Å, 4 Cs at 3.05–3.20 Å
H ×4 at 0.5000 0.0000 0.5000; neighbours 2 Mg at 1.95 Å, 4 Cs at 3.24–3.26 Å
Volume 83.4 Å³ per formula unit, formation energy -1.69 eV per formula unit

CaLaFeO4
Space group I4mm (No. 107), 14 atoms in the conventional cell
Cell: a = 3.816 Å, c = 12.372 Å
Ca ×2 at 0.5000 0.5000 0.1413; neighbours 9 O at 2.28–2.72 Å
La ×2 at 0.0000 0.0000 0.3576; neighbours 9 O at 2.32–2.73 Å
Fe ×2 at 0.0000 0.0000 0.0104; neighbours 6 O at 1.92–2.29 Å
O ×2 at 0.5000 0.5000 0.3255; neighbours 1 Ca at 2.28 Å, 1 Fe at 2.29 Å, 4 La at 2.73 Å
O ×2 at 0.0000 0.0000 0.1704; neighbours 1 Fe at 1.98 Å, 1 La at 2.32 Å, 4 Ca at 2.72 Å
O ×4 at 0.0000 0.5000 0.4973; neighbours 2 Fe at 1.92 Å, 2 La at 2.58 Å, 2 Ca at 2.61 Å
Volume 90.1 Å³ per formula unit, formation energy -20.38 eV per formula unit

Mg7Nb
Space group Fm-3m (No. 225), 32 atoms in the conventional cell
Cell: a = 8.764 Å
Mg ×4 at 0.0000 0.0000 0.0000; neighbours 12 Mg at 3.10 Å
Mg ×24 at 0.7500 0.2500 0.0000; neighbours 10 Mg at 3.10 Å, 2 Nb at 3.10 Å
Nb ×4 at 0.5000 0.5000 0.5000; neighbours 12 Mg at 3.10 Å
Volume 168.3 Å³ per formula unit, formation energy 0.93 eV per formula unit

CrNbN
Space group P4/nmm (No. 129), 6 atoms in the conventional cell, origin choice 2
Cell: a = 3.018 Å, c = 7.361 Å
Nb ×2 at 0.2500 0.2500 0.1732; neighbours 5 N at 2.15–2.28 Å, 4 Cr at 2.77 Å
Cr ×2 at 0.7500 0.7500 0.4127; neighbours 1 N at 2.04 Å, 4 Cr at 2.49 Å, 4 Nb at 2.77 Å
N ×2 at 0.7500 0.7500 0.1361; neighbours 1 Cr at 2.04 Å, 5 Nb at 2.15–2.28 Å
Volume 33.5 Å³ per formula unit, formation energy -2.49 eV per formula unit

---

Na4V2C4SO16 polymorphs (±7 meV/atom)

a) Fddd, 326.6 Å³ per formula unit, energy above the lowest 0 meV/atom; a = 13.557 Å, b = 13.571 Å, c = 14.200 Å
   Na: 6 O at 2.31–2.55 Å
   V: 6 O at 1.97–2.04 Å
   C: 3 O at 1.28 Å
   S: 4 O at 1.48 Å
   O: 0 to 1 C at 1.28 Å, 0 to 1 V at 1.97–2.04 Å, 1 to 2 Na at 2.31–2.55 Å, 0 to 1 S at 1.48 Å
b) F222, 324.8 Å³ per formula unit, energy above the lowest 16 meV/atom; a = 13.573 Å, b = 13.835 Å, c = 13.838 Å
   Na: 6 O at 2.24–2.52 Å
   V: 6 O at 1.97–2.05 Å
   C: 3 O at 1.27–1.29 Å
   S: 4 O at 1.48 Å
   O: 0 to 1 S at 1.48 Å, 1 to 3 Na at 2.24–2.52 Å, 0 to 1 C at 1.27–1.29 Å, 0 to 1 V at 1.97–2.05 Å

---

MgV2C4O12 polymorphs (±3 kcal/mol)

A) C2, 193.6 Å³ per formula unit, relative energy 2.4 kcal/mol; a = 8.574 Å, b = 8.477 Å, c = 5.608 Å, β = 108.2 °
   Mg: 6 O at 2.12–2.16 Å
   V: 6 O at 1.94–2.09 Å
   C: 3 O at 1.25–1.31 Å
   O: 1 C at 1.25–1.31 Å, 1 V at 1.94–2.09 Å, 0 to 1 Mg at 2.12–2.16 Å

B) P-1, 190.4 Å³ per formula unit, relative energy 0.0 kcal/mol; a = 4.363 Å, b = 5.800 Å, c = 7.537 Å, α = 87.7 °, β = 88.1 °, γ = 88.1 °
   Mg: 6 O at 2.08–2.16 Å
   V: 6 O at 1.95–2.13 Å
   C: 3 O at 1.25–1.33 Å
   O: 1 C at 1.25–1.33 Å, 1 V at 1.95–2.13 Å, 0 to 1 Mg at 2.08–2.16 Å

---

VCN2 polymorphs (±3 kJ/mol)

1) R-3m, 43.1 Å³ per formula unit, relative energy 0.0 kJ/mol
   V: 6 N at 2.20 Å
   C: 2 N at 1.23 Å
   N: 1 C at 1.23 Å, 3 V at 2.20 Å
2) P6_3/mmc, 43.1 Å³ per formula unit, relative energy 0.0 kJ/mol
   V: 6 N at 2.20 Å
   C: 2 N at 1.23 Å
   N: 1 C at 1.23 Å, 3 V at 2.20 Å

---

VC8N6 polymorphs (±7 meV/atom)

1) C2/m, 243.0 Å³ per formula unit, energy above the lowest 37 meV/atom
   V: 6 N at 2.11 Å
   C: 3 C at 1.40 Å
   C: 1 N at 1.16 Å, 1 C at 1.40 Å
   C: 1 N at 1.16 Å, 1 C at 1.40 Å
   N: 1 C at 1.16 Å, 1 V at 2.11 Å
   N: 1 C at 1.16 Å, 1 V at 2.12 Å

2) Pmna, 203.7 Å³ per formula unit, energy above the lowest 0 meV/atom
   V: 6 N at 2.10–2.12 Å
   C: 1 N at 1.16 Å, 1 C at 1.40 Å
   C: 3 C at 1.40 Å
   C: 1 N at 1.16 Å, 1 C at 1.40 Å
   N: 1 C at 1.16 Å, 1 V at 2.10 Å
   N: 1 C at 1.16 Å, 1 V at 2.12 Å

---

Isostructural Ca2X, X = Si, Ge, Sn and Pb, Pnma (No. 62) (±5 kJ/mol per atom)

Ca2Si: a 7.638 Å; b 4.788 Å; c 8.991 Å; volume per formula unit 82.2 Å³; X–Ca distance 2.98 Å; formation energy -138 kJ/mol. Ca2Ge: a 7.683 Å; b 4.810 Å; c 9.020 Å; volume per formula unit 83.3 Å³; X–Ca distance 2.99 Å; formation energy -186 kJ/mol. Ca2Sn: a 7.944 Å; b 5.011 Å; c 9.524 Å; volume per formula unit 94.8 Å³; X–Ca distance 3.13 Å; formation energy -205 kJ/mol. Ca2Pb: a 7.996 Å; b 5.030 Å; c 9.567 Å; volume per formula unit 96.2 Å³; X–Ca distance 3.15 Å; formation energy -190 kJ/mol.